# Relaxed crystal structures (calculated, from a machine-learned potential, ±3 kJ/mol per atom)

V6O7F5
Space group P1 (No. 1), 18 atoms in the conventional cell
Cell: a = 5.467 Å, b = 5.489 Å, c = 7.260 Å, α = 71.60 °, β = 71.91 °, γ = 71.27 °
V ×1 at 0.6728 0.6692 0.8310
V ×1 at 0.3288 0.3364 0.6662
V ×1 at 0.6716 0.6242 0.3288
V ×1 at 0.3362 0.3583 0.1503
V ×1 at 0.9764 0.9997 0.5099
V ×1 at 0.0110 0.0228 0.0061
O ×1 at 0.0354 0.6411 0.6664
O ×1 at 0.2390 0.2341 0.9718
O ×1 at 0.4301 0.4257 0.3653
O ×1 at 0.3007 0.7023 0.9987
O ×1 at 0.6267 0.0323 0.6676
O ×1 at 0.9797 0.3535 0.3299
O ×1 at 0.6982 0.3099 0.0010
F ×1 at 0.3699 0.9570 0.3364
F ×1 at 0.5742 0.5614 0.6279
F ×1 at 0.8861 0.8907 0.3040
F ×1 at 0.0906 0.1054 0.7050
F ×1 at 0.7724 0.7761 0.0338
Volume 190.4 Å³ per formula unit, formation energy -4754 kJ/mol

---

V3OF11
Space group P1 (No. 1), 15 atoms in the conventional cell
Cell: a = 4.939 Å, b = 5.419 Å, c = 7.285 Å, α = 79.45 °, β = 73.92 °, γ = 88.54 °
V ×1 at 0.9984 0.0386 0.9781
V ×1 at 0.8006 0.6148 0.6673
V ×1 at 0.1916 0.4148 0.3200
O ×1 at 0.9438 0.2828 0.8358
F ×1 at 0.3509 0.9843 0.8715
F ×1 at 0.4861 0.5040 0.8228
F ×1 at 0.9084 0.7942 0.8404
F ×1 at 0.1941 0.6080 0.5197
F ×1 at 0.2172 0.1477 0.4805
F ×1 at 0.7443 0.8832 0.5225
F ×1 at 0.7800 0.4139 0.4885
F ×1 at 0.1104 0.2050 0.1519
F ×1 at 0.5410 0.4674 0.1863
F ×1 at 0.0776 0.6855 0.1786
F ×1 at 0.6715 0.9721 0.1430
Volume 184.1 Å³ per formula unit, formation energy -3979 kJ/mol

---

V6O7F5
Space group P1 (No. 1), 18 atoms in the conventional cell
Cell: a = 4.541 Å, b = 5.503 Å, c = 7.624 Å, α = 86.79 °, β = 88.94 °, γ = 89.12 °
V ×1 at 0.5288 0.8463 0.6507
V ×1 at 0.5039 0.4948 0.0015
V ×1 at 0.4786 0.1739 0.3521
V ×1 at 0.9940 0.3202 0.6958
V ×1 at 0.9908 0.6626 0.3189
V ×1 at 0.9919 0.9904 0.9930
O ×1 at 0.8079 0.7017 0.0938
O ×1 at 0.7894 0.0408 0.7715
O ×1 at 0.7126 0.5357 0.7600
O ×1 at 0.7022 0.8779 0.4264
O ×1 at 0.2804 0.1497 0.5666
O ×1 at 0.3110 0.4639 0.2315
O ×1 at 0.1998 0.2832 0.9049
F ×1 at 0.8005 0.3719 0.4425
F ×1 at 0.7071 0.1961 0.1135
F ×1 at 0.2995 0.7905 0.8865
F ×1 at 0.2053 0.9624 0.2259
F ×1 at 0.1964 0.6382 0.5648
Volume 190.2 Å³ per formula unit, formation energy -4770 kJ/mol

---

VOF
Space group P-1 (No. 2), 24 atoms in the conventional cell
Cell: a = 4.574 Å, b = 5.548 Å, c = 10.230 Å, α = 95.79 °, β = 91.16 °, γ = 91.91 °
V ×2 at 0.4816 0.7471 0.7366
V ×1 at 0.5000 0.5000 0.0000
V ×1 at 0.5000 0.0000 0.5000
V ×2 at 0.9817 0.2543 0.7635
V ×1 at 0.0000 0.5000 0.5000
V ×1 at 0.0000 0.0000 0.0000
O ×2 at 0.8015 0.2629 0.9298
O ×2 at 0.6935 0.5192 0.1752
O ×2 at 0.7109 0.2725 0.4289
O ×2 at 0.7070 0.0145 0.6731
F ×2 at 0.7992 0.7652 0.4173
F ×2 at 0.7946 0.5202 0.6722
F ×2 at 0.7921 0.0195 0.1706
F ×2 at 0.7072 0.7721 0.9156
Volume 32.3 Å³ per formula unit, formation energy -802 kJ/mol